Crystal structure (calculated, from a machine-learned potential, ±0.03 eV/atom)

C3AsNS3F10
Space group P2_1/c (No. 14), 72 atoms in the conventional cell
Cell: a = 10.207 Å, b = 7.968 Å, c = 12.901 Å, β = 100.64 °
As ×4 at 0.2121 0.8782 0.2706; neighbours 6 F at 1.71–1.76 Å
C ×4 at 0.3776 0.3056 0.4583; neighbours 2 F at 1.33 Å, 2 C at 1.53–1.55 Å
C ×4 at 0.4393 0.0375 0.0201; neighbours 2 F at 1.33 Å, 2 C at 1.55 Å
C ×4 at 0.2650 0.2665 0.0082; neighbours 1 N at 1.28 Å, 1 C at 1.53 Å, 1 S at 1.74 Å
S ×4 at 0.0273 0.2767 0.0359; neighbours 1 N at 1.61 Å, 1 S at 2.08 Å
S ×4 at 0.1205 0.4732 0.1264; neighbours 2 S at 2.03–2.08 Å
S ×4 at 0.3050 0.4362 0.0930; neighbours 1 C at 1.74 Å, 1 S at 2.03 Å
N ×4 at 0.1489 0.2992 0.4867; neighbours 1 C at 1.28 Å, 1 S at 1.61 Å
F ×4 at 0.3295 0.3475 0.3584; neighbours 1 C at 1.33 Å
F ×4 at 0.2357 0.0661 0.2114; neighbours 1 As at 1.72 Å
F ×4 at 0.1343 0.9838 0.3623; neighbours 1 As at 1.76 Å
F ×4 at 0.3618 0.9013 0.3543; neighbours 1 As at 1.71 Å
F ×4 at 0.2868 0.7684 0.1822; neighbours 1 As at 1.72 Å
F ×4 at 0.9407 0.3596 0.3116; neighbours 1 As at 1.72 Å
F ×4 at 0.8173 0.1927 0.1695; neighbours 1 As at 1.72 Å
F ×4 at 0.4717 0.1878 0.4605; neighbours 1 C at 1.34 Å
F ×4 at 0.3435 0.9221 0.0126; neighbours 1 C at 1.33 Å
F ×4 at 0.4778 0.0832 0.1212; neighbours 1 C at 1.34 Å
Volume 257.8 Å³ per formula unit, formation energy -1.310 eV/atom

* * *

Crystal structures (±0.05 eV/atom)

YCuZnP2
Space group P3m1 (No. 156), 5 atoms in the conventional cell
Cell: a = 3.959 Å, c = 6.514 Å
Y ×1 at 0.0000 0.0000 0.9840; neighbours 6 P at 2.76–2.87 Å, 3 Cu at 3.20 Å, 3 Zn at 3.44 Å, 6 Y at 3.96 Å
Zn ×1 at 0.6667 0.3333 0.3778; neighbours 4 P at 2.40–2.43 Å, 3 Cu at 2.85 Å, 3 Y at 3.44 Å
Cu ×1 at 0.3333 0.6667 0.6400; neighbours 4 P at 2.39–2.53 Å, 3 Zn at 2.85 Å, 3 Y at 3.20 Å
P ×1 at 0.3333 0.6667 0.2514; neighbours 3 Zn at 2.43 Å, 1 Cu at 2.53 Å, 3 Y at 2.87 Å
P ×1 at 0.6667 0.3333 0.7468; neighbours 3 Cu at 2.39 Å, 1 Zn at 2.40 Å, 3 Y at 2.76 Å
Volume 88.4 Å³ per formula unit, formation energy -0.908 eV/atom
Same arrangement of atoms: YCuZnAs2, YbMnCuP2, TbCuZnAs2, LaAgZnAs2

---

Li4Co2Mn3Sb3O16
Space group P1 (No. 1), 28 atoms in the conventional cell
Cell: a = 5.964 Å, b = 6.060 Å, c = 9.633 Å, α = 89.07 °, β = 89.30 °, γ = 60.72 °
Li ×1 at 0.3344 0.3220 0.1260; neighbours 4 O at 1.94–2.13 Å
Li ×1 at 0.0206 0.9553 0.0108; neighbours 4 O at 1.73–2.10 Å
Li ×1 at 0.9951 0.0013 0.4929; neighbours 4 O at 1.77–1.91 Å
Li ×1 at 0.6815 0.6545 0.6012; neighbours 4 O at 1.95–2.08 Å
Mn ×1 at 0.1773 0.6590 0.7822; neighbours 6 O at 1.91–2.25 Å
Mn ×1 at 0.3285 0.8396 0.2831; neighbours 6 O at 1.91–2.20 Å
Mn ×1 at 0.8226 0.8380 0.2874; neighbours 6 O at 1.92–2.23 Å
Co ×1 at 0.3114 0.3582 0.4815; neighbours 6 O at 1.98–2.51 Å
Co ×1 at 0.6614 0.6800 0.0194; neighbours 6 O at 2.05–2.34 Å
Sb ×1 at 0.1771 0.1636 0.7869; neighbours 6 O at 1.96–2.00 Å
Sb ×1 at 0.6705 0.1646 0.7846; neighbours 6 O at 1.95–2.00 Å
Sb ×1 at 0.8197 0.3483 0.2832; neighbours 6 O at 1.96–2.01 Å
O ×1 at 0.1506 0.1646 0.3901; neighbours 1 Li at 1.91 Å, 1 Sb at 2.01 Å, 1 Mn at 2.02 Å, 1 Co at 2.06 Å
O ×1 at 0.4936 0.0258 0.6695; neighbours 2 Sb at 1.99 Å, 1 Li at 2.08 Å, 1 Co at 2.51 Å
O ×1 at 0.3570 0.2947 0.9051; neighbours 2 Sb at 1.99 Å, 1 Li at 2.13 Å, 1 Mn at 2.25 Å
O ×1 at 0.9957 0.0264 0.6757; neighbours 1 Li at 1.77 Å, 2 Sb at 1.99 Å, 1 Mn at 2.19 Å
O ×1 at 0.9547 0.0248 0.1849; neighbours 1 Li at 1.73 Å, 2 Mn at 1.92–2.17 Å, 1 Sb at 1.97 Å
O ×1 at 0.6679 0.1948 0.4082; neighbours 1 Li at 1.90 Å, 1 Sb at 1.97 Å, 1 Co at 1.98 Å, 1 Mn at 2.23 Å
O ×1 at 0.0505 0.4741 0.6742; neighbours 1 Mn at 1.95 Å, 1 Sb at 1.96 Å, 1 Li at 2.05 Å, 1 Co at 2.29 Å
O ×1 at 0.4928 0.4826 0.6805; neighbours 1 Mn at 1.91 Å, 1 Sb at 1.95 Å, 1 Li at 2.01 Å, 1 Co at 2.51 Å
O ×1 at 0.8540 0.2986 0.8994; neighbours 2 Sb at 2.00 Å, 1 Li at 2.10 Å, 1 Co at 2.34 Å
O ×1 at 0.1427 0.7044 0.3916; neighbours 1 Li at 1.86 Å, 2 Mn at 1.95 Å, 1 Co at 2.02 Å
O ×1 at 0.4996 0.5308 0.1700; neighbours 1 Mn at 1.98 Å, 1 Li at 2.00 Å, 1 Sb at 2.00 Å, 1 Co at 2.15 Å
O ×1 at 0.9652 0.4981 0.1532; neighbours 1 Li at 1.94 Å, 1 Sb at 1.96 Å, 1 Co at 2.05 Å, 1 Mn at 2.23 Å
O ×1 at 0.6926 0.6565 0.3992; neighbours 2 Mn at 1.94–2.20 Å, 1 Li at 1.95 Å, 1 Sb at 1.99 Å
O ×1 at 0.3144 0.8409 0.8913; neighbours 1 Li at 1.91 Å, 1 Sb at 1.97 Å, 1 Mn at 1.98 Å, 1 Co at 2.19 Å
O ×1 at 0.5168 0.9589 0.1734; neighbours 2 Mn at 1.91–1.95 Å, 1 Li at 1.97 Å, 1 Co at 2.10 Å
O ×1 at 0.8519 0.8391 0.8869; neighbours 1 Li at 1.92 Å, 1 Mn at 1.97 Å, 1 Sb at 1.98 Å, 1 Co at 2.20 Å
Volume 303.6 Å³ per formula unit, formation energy -1.851 eV/atom

---

InSiCN
Space group Pmn2_1 (No. 31), 8 atoms in the conventional cell
Cell: a = 3.228 Å, b = 5.777 Å, c = 5.295 Å
In ×2 at 0.5000 0.1041 0.5053; neighbours 3 N at 2.13–2.16 Å, 1 C at 2.19 Å
Si ×2 at 0.5000 0.4164 0.9937; neighbours 1 N at 1.76 Å, 3 C at 1.91–1.93 Å
C ×2 at 0.5000 0.4560 0.3518; neighbours 3 Si at 1.91–1.93 Å, 1 In at 2.19 Å
N ×2 at 0.5000 0.1204 0.9131; neighbours 1 Si at 1.76 Å, 3 In at 2.13–2.16 Å
Volume 49.4 Å³ per formula unit, formation energy -0.198 eV/atom

---

Mg3Zn
Space group I4/mmm (No. 139), 8 atoms in the conventional cell
Cell: a = 4.328 Å, c = 8.670 Å
Mg ×2 at 0.0000 0.0000 0.5000; neighbours 4 Zn at 3.06 Å, 8 Mg at 3.06 Å
Mg ×4 at 0.0000 0.5000 0.7500; neighbours 8 Mg at 3.06 Å, 4 Zn at 3.06 Å
Zn ×2 at 0.0000 0.0000 0.0000; neighbours 12 Mg at 3.06 Å
Volume 81.2 Å³ per formula unit, formation energy 0.015 eV/atom
Same arrangement of atoms: RbBa3, Pt3Sb, NaEu3, Pd3Cd

---

UBr4O9
Space group P-1 (No. 2), 28 atoms in the conventional cell
Cell: a = 5.688 Å, b = 6.867 Å, c = 14.842 Å, α = 83.17 °, β = 81.80 °, γ = 76.90 °
U ×2 at 0.3923 0.6999 0.8236; neighbours 6 O at 1.79–2.35 Å
Br ×2 at 0.3493 0.2890 0.7123; neighbours 1 O at 1.74 Å
Br ×2 at 0.8258 0.5437 0.5882; neighbours 1 O at 1.71 Å
Br ×2 at 0.1742 0.2138 0.0347; neighbours 2 O at 1.71–1.75 Å
Br ×2 at 0.8680 0.2710 0.8350; neighbours 1 O at 1.80 Å
O ×2 at 0.0212 0.8905 0.8810; neighbours 1 Br at 1.75 Å, 1 U at 2.32 Å
O ×2 at 0.3320 0.5015 0.9079; neighbours 1 U at 1.80 Å
O ×2 at 0.5503 0.8555 0.9246; neighbours 1 Br at 1.71 Å, 1 U at 2.32 Å
O ×2 at 0.4431 0.8977 0.7376; neighbours 1 U at 1.79 Å
O ×2 at 0.7706 0.5296 0.7929; neighbours 1 Br at 1.80 Å, 1 U at 2.22 Å
O ×2 at 0.2298 0.5258 0.5124; neighbours 1 Br at 1.71 Å
O ×2 at 0.8333 0.0050 0.4310; neighbours 1 O at 1.21 Å
O ×2 at 0.2699 0.5499 0.7087; neighbours 1 Br at 1.74 Å, 1 U at 2.35 Å
O ×2 at 0.9934 0.9930 0.6261; neighbours 1 O at 1.21 Å
Volume 278.3 Å³ per formula unit, formation energy -0.686 eV/atom

---

PrAg2In
Space group Fm-3m (No. 225), 16 atoms in the conventional cell
Cell: a = 7.035 Å
Pr ×4 at 0.0000 0.0000 0.0000; neighbours 8 Ag at 3.05 Å, 6 In at 3.52 Å, 12 Pr at 4.97 Å
In ×4 at 0.0000 0.0000 0.5000; neighbours 8 Ag at 3.05 Å, 6 Pr at 3.52 Å
Ag ×8 at 0.7500 0.2500 0.7500; neighbours 4 In at 3.05 Å, 4 Pr at 3.05 Å, 6 Ag at 3.52 Å
Volume 87.1 Å³ per formula unit, formation energy -0.410 eV/atom
Same arrangement of atoms: ScPaTc2, ErThRu2, YbTbRh2, MgPmRh2